Reaction energies between solids at 0 K (calculated)

MnTe + ZnTe -> MnZnTe2   6 ± 12 kJ/mol
P2O5 + BeO -> BeP2O6   -167 ± 14 kJ/mol
3 WO2 + 2 MgO -> Mg2W3O8   13 ± 20 kJ/mol
ZrS2 + Nd2S3 -> Nd2ZrS5   -50 ± 18 kJ/mol
MnO2 + 2 SO3 -> MnS2O8   -55 ± 20 kJ/mol
Tl2S + 2 SnS -> Tl2Sn2S3   -1 ± 15 kJ/mol

ZrCl4 + 2 RbCl → Rb2ZrCl6   -110 ± 6 kJ/mol
2 SnCl2 + CsCl → CsSn2Cl5   -38 ± 6 kJ/mol
CeO2 + CO2 → CeCO4   14 ± 10 kJ/mol
Sb2O5 + 3 Lu2O3 → 2 Lu3SbO7   -293 ± 40 kJ/mol
4 GeO2 + Rb2O → Rb2Ge4O9   -361 ± 20 kJ/mol
TaF5 + ClF3 → TaClF8   -21 ± 7 kJ/mol
Sm2O3 + 2 TcO2 → Sm2Tc2O7   -85 ± 18 kJ/mol
P2O5 + TiO2 → TiP2O7   -180 ± 16 kJ/mol
MnO2 + SeO2 → MnSeO4   -23 ± 17 kJ/mol
3 RbF + AsF3 → Rb3AsF6   43 ± 7 kJ/mol

4 MnF4 + 3 LiF → Li3Mn4F19   -0.63 ± 0.19 eV
B2O3 + 3 EuO → Eu3B2O6   -3.03 ± 0.18 eV